# Crystal structures of As2Te3 (computed, ±3 kJ/mol)

A) C2/m, 139.9 Å³ per formula unit, relative energy 0.0 kJ/mol; a = 14.311 Å, b = 3.980 Å, c = 9.862 Å, β = 94.8 °
   Te: 3 As at 2.64–2.97 Å
   As: 3 to 6 Te at 2.64–2.97 Å
B) P2_1/c, 140.4 Å³ per formula unit, relative energy 7.3 kJ/mol; a = 10.289 Å, b = 16.156 Å, c = 6.946 Å, β = 103.3 °
   Te: 2 to 3 As at 2.68–3.05 Å
   As: 3 to 6 Te at 2.68–3.05 Å
C) R-3m, 136.0 Å³ per formula unit, relative energy 8.6 kJ/mol; a = 4.014 Å, c = 29.233 Å
   Te: 3 to 6 As at 2.82–2.96 Å
   As: 6 Te at 2.82–2.96 Å